Crystal structures (computed, machine-learned potential, ±5 kJ/mol per atom)

### Li3Nd2H6N9O30
Space group P2_13 (No. 198), 200 atoms in the conventional cell
Cell: a = 13.130 Å
Li ×12 at 0.2005 0.9629 0.7778; neighbours 4 O at 1.91–2.08 Å
Nd ×4 at 0.0293 0.5293 0.9707; neighbours 12 O at 2.55–2.62 Å
Nd ×4 at 0.7826 0.7826 0.7826; neighbours 12 O at 2.52–2.66 Å
H ×12 at 0.8600 0.4789 0.5372; neighbours 1 O at 0.97 Å
H ×12 at 0.0664 0.9189 0.8943; neighbours 1 O at 0.96 Å
N ×12 at 0.2368 0.6189 0.0108; neighbours 3 O at 1.23–1.27 Å
N ×12 at 0.3919 0.6126 0.6295; neighbours 3 O at 1.22–1.28 Å
N ×12 at 0.7082 0.5857 0.8617; neighbours 3 O at 1.22–1.29 Å
O ×12 at 0.8807 0.9195 0.6697; neighbours 1 N at 1.27 Å, 2 Nd at 2.62–2.66 Å
O ×12 at 0.2190 0.5742 0.9305; neighbours 1 N at 1.23 Å, 1 Nd at 2.61 Å
O ×12 at 0.8362 0.9729 0.8185; neighbours 1 N at 1.24 Å, 1 Nd at 2.64 Å
O ×12 at 0.3434 0.5991 0.5464; neighbours 1 N at 1.28 Å, 1 Li at 2.08 Å, 1 Nd at 2.57 Å
O ×12 at 0.0569 0.8554 0.5322; neighbours 1 N at 1.25 Å, 1 Nd at 2.55 Å
O ×12 at 0.3642 0.6782 0.6896; neighbours 1 N at 1.22 Å, 1 Li at 2.02 Å
O ×12 at 0.7031 0.6663 0.9124; neighbours 1 N at 1.25 Å, 1 Nd at 2.52 Å
O ×12 at 0.7411 0.5947 0.7699; neighbours 1 N at 1.29 Å, 1 Li at 1.99 Å, 1 Nd at 2.53 Å
O ×12 at 0.5028 0.8957 0.6849; neighbours 1 N at 1.22 Å
O ×12 at 0.1061 0.6139 0.5250; neighbours 2 H at 0.96 Å, 1 Li at 1.91 Å
Volume 565.9 Å³ per formula unit, formation energy -5055 kJ/mol

### KInO2
Space group R-3m (No. 166), 12 atoms in the conventional cell
Cell: a = 3.285 Å, c = 18.197 Å
K ×3 at 0.6667 0.3333 0.8333; neighbours 6 O at 2.69 Å
In ×3 at 0.3333 0.6667 0.6667; neighbours 6 O at 2.21 Å
O ×6 at 0.3333 0.6667 0.9379; neighbours 3 In at 2.21 Å, 3 K at 2.69 Å
Volume 56.7 Å³ per formula unit, formation energy -728 kJ/mol

### BaCu6Ge2S8
Space group Pbcm (No. 57), 68 atoms in the conventional cell
Cell: a = 6.078 Å, b = 11.986 Å, c = 17.491 Å
Ba ×4 at 0.9240 0.7755 0.7500; neighbours 10 S at 3.04–4.04 Å
Cu ×8 at 0.5041 0.2951 0.8748; neighbours 4 S at 2.29–2.42 Å
Cu ×8 at 0.4446 0.5947 0.9520; neighbours 3 S at 2.28–2.34 Å
Cu ×8 at 0.9533 0.5070 0.8730; neighbours 4 S at 2.28–2.35 Å
Ge ×4 at 0.5398 0.4566 0.2500; neighbours 4 S at 2.19–2.23 Å
Ge ×4 at 0.9896 0.7500 0.0000; neighbours 4 S at 2.21 Å
S ×8 at 0.2182 0.8716 0.5535; neighbours 1 Ge at 2.22 Å, 3 Cu at 2.28–2.32 Å, 1 Ba at 4.04 Å
S ×8 at 0.2246 0.3300 0.4140; neighbours 1 Ge at 2.21 Å, 3 Cu at 2.30–2.37 Å, 1 Ba at 3.26 Å
S ×4 at 0.8129 0.5057 0.7500; neighbours 1 Ge at 2.19 Å, 2 Cu at 2.31 Å, 2 Ba at 3.19–3.30 Å
S ×8 at 0.6805 0.5277 0.3574; neighbours 1 Ge at 2.23 Å, 3 Cu at 2.28–2.42 Å, 1 Ba at 3.36 Å
S ×4 at 0.5859 0.2269 0.7500; neighbours 1 Ge at 2.22 Å, 2 Cu at 2.38 Å, 2 Ba at 3.04–3.15 Å
Volume 318.6 Å³ per formula unit, formation energy -1157 kJ/mol

### HoNiSn
Space group Pnma (No. 62), 12 atoms in the conventional cell
Cell: a = 7.045 Å, b = 4.436 Å, c = 7.566 Å
Ho ×4 at 0.9873 0.7500 0.2037; neighbours 6 Ni at 2.97–3.26 Å, 6 Sn at 3.08–3.17 Å, 6 Ho at 3.59–4.44 Å
Ni ×4 at 0.8009 0.2500 0.4163; neighbours 4 Sn at 2.57–2.76 Å, 6 Ho at 2.97–3.26 Å
Sn ×4 at 0.8077 0.7500 0.5876; neighbours 4 Ni at 2.57–2.76 Å, 6 Ho at 3.08–3.17 Å
Volume 59.1 Å³ per formula unit, formation energy -230 kJ/mol